Relaxed crystal structures (calculated, ±0.03 eV per atom)

Te3Se
Space group P-1 (No. 2), 8 atoms in the conventional cell
Cell: a = 4.105 Å, b = 7.719 Å, c = 8.713 Å, α = 63.99 °, β = 84.91 °, γ = 89.98 °
Te ×2 at 0.7282 0.6491 0.2028; neighbours 2 Se at 2.67–3.08 Å, 2 Te at 2.86–3.14 Å
Te ×2 at 0.7286 0.1443 0.2024; neighbours 2 Se at 2.68–3.09 Å, 2 Te at 2.86–3.13 Å
Te ×2 at 0.7477 0.1693 0.6622; neighbours 4 Te at 2.86–3.14 Å
Se ×2 at 0.2860 0.3652 0.2677; neighbours 4 Te at 2.67–3.09 Å
Volume 123.5 Å³ per formula unit, formation energy 0.58 eV per formula unit

TeSe2
Space group C2 (No. 5), 6 atoms in the conventional cell
Cell: a = 7.542 Å, b = 4.220 Å, c = 5.286 Å, β = 90.95 °
Te ×2 at 0.5000 0.7575 0.5000; neighbours 2 Se at 2.60 Å
Se ×4 at 0.3830 0.3712 0.8418; neighbours 1 Se at 2.41 Å, 1 Te at 2.60 Å
Volume 84.1 Å³ per formula unit, formation energy -0.03 eV per formula unit

Ti3Te2Se2
Space group C2/m (No. 12), 14 atoms in the conventional cell
Cell: a = 13.732 Å, b = 3.698 Å, c = 6.711 Å, β = 117.32 °
Ti ×4 at 0.7463 0.0000 0.3086; neighbours 3 Se at 2.54–2.55 Å, 3 Te at 2.85–2.93 Å
Ti ×2 at 0.0000 0.0000 0.5000; neighbours 2 Se at 2.57 Å, 4 Te at 2.78 Å
Te ×4 at 0.6338 0.0000 0.8174; neighbours 5 Ti at 2.78–2.93 Å
Se ×4 at 0.8876 0.0000 0.7186; neighbours 4 Ti at 2.54–2.57 Å
Volume 151.4 Å³ per formula unit, formation energy -7.78 eV per formula unit